Crystal structures (calculated, ±1.2 kcal/mol per atom)

### Li2MgCdP2
Space group P-4m2 (No. 115), 6 atoms in the conventional cell
Cell: a = 4.093 Å, c = 5.811 Å
Li ×2 at 0.5000 0.0000 0.2535
Mg ×1 at 0.0000 0.0000 0.0000
Cd ×1 at 0.5000 0.5000 0.5000
P ×1 at 0.5000 0.5000 0.0000
P ×1 at 0.0000 0.0000 0.5000
Volume 97.4 Å³ per formula unit, formation energy -46 kcal/mol

### LiCdMoO5
Space group P2_1/c (No. 14), 32 atoms in the conventional cell
Cell: a = 9.734 Å, b = 5.742 Å, c = 8.138 Å, β = 106.92 °
Li ×4 at 0.5495 0.9184 0.8486
Cd ×4 at 0.9215 0.7523 0.8795
Mo ×4 at 0.6876 0.4115 0.0409
O ×4 at 0.5653 0.5705 0.8739
O ×4 at 0.6338 0.1219 0.0481
O ×4 at 0.7215 0.9495 0.7440
O ×4 at 0.8529 0.0864 0.4887
O ×4 at 0.9417 0.5781 0.6414
Volume 108.8 Å³ per formula unit, formation energy -310 kcal/mol

### LiCdMoO5
Space group P2_1/c (No. 14), 32 atoms in the conventional cell
Cell: a = 8.685 Å, b = 4.952 Å, c = 10.202 Å, β = 111.43 °
Li ×4 at 0.6551 0.0476 0.9931
Cd ×4 at 0.0239 0.7808 0.6453
Mo ×4 at 0.5777 0.9510 0.6616
O ×4 at 0.7850 0.8780 0.7361
O ×4 at 0.4335 0.7035 0.6960
O ×4 at 0.5149 0.7362 0.9731
O ×4 at 0.0930 0.6775 0.9578
O ×4 at 0.8729 0.4043 0.6253
Volume 102.1 Å³ per formula unit, formation energy -275 kcal/mol

### LiCdN
Space group P-1 (No. 2), 12 atoms in the conventional cell
Cell: a = 5.275 Å, b = 5.593 Å, c = 6.405 Å, α = 96.83 °, β = 105.01 °, γ = 97.14 °
Li ×2 at 0.2502 0.2645 0.2876
Li ×2 at 0.2562 0.9372 0.0147
Cd ×2 at 0.7656 0.6177 0.1623
Cd ×2 at 0.2401 0.8570 0.5651
N ×2 at 0.5402 0.2785 0.1568
N ×2 at 0.9506 0.0595 0.7499
Volume 44.7 Å³ per formula unit, formation energy 6 kcal/mol

### NaLiCdS2
Space group P3m1 (No. 156), 5 atoms in the conventional cell
Cell: a = 4.087 Å, c = 6.922 Å
Na ×1 at 0.0000 0.0000 0.9739
Li ×1 at 0.3333 0.6667 0.6690
Cd ×1 at 0.6667 0.3333 0.3788
S ×1 at 0.3333 0.6667 0.2389
S ×1 at 0.6667 0.3333 0.7394
Volume 100.1 Å³ per formula unit, formation energy -138 kcal/mol

### LiNiCd2
Space group Fm-3m (No. 225), 16 atoms in the conventional cell
Cell: a = 6.285 Å
Li ×4 at 0.0000 0.0000 0.0000
Cd ×8 at 0.2500 0.7500 0.7500
Ni ×4 at 0.0000 0.5000 0.0000
Volume 62.1 Å³ per formula unit, formation energy -14 kcal/mol